Relaxed crystal structures (calculated, ±5 kJ/mol per atom)

Tb2RuIr
Space group Fm-3m (No. 225), 16 atoms in the conventional cell
Cell: a = 6.788 Å
Tb ×8 at 0.2500 0.7500 0.2500; neighbours 4 Ir at 2.94 Å, 4 Ru at 2.94 Å, 18 Tb at 3.39–4.80 Å
Ir ×4 at 0.0000 0.0000 0.0000; neighbours 8 Tb at 2.94 Å, 6 Ru at 3.39 Å
Ru ×4 at 0.0000 0.5000 0.0000; neighbours 8 Tb at 2.94 Å, 6 Ir at 3.39 Å
Volume 78.2 Å³ per formula unit, formation energy -208 kJ/mol

Ti2RuIr
Space group Fm-3m (No. 225), 16 atoms in the conventional cell
Cell: a = 6.148 Å
Ti ×8 at 0.2500 0.2500 0.2500; neighbours 4 Ru at 2.66 Å, 4 Ir at 2.66 Å, 6 Ti at 3.07 Å
Ir ×4 at 0.5000 0.5000 0.5000; neighbours 8 Ti at 2.66 Å, 6 Ru at 3.07 Å
Ru ×4 at 0.0000 0.0000 0.0000; neighbours 8 Ti at 2.66 Å, 6 Ir at 3.07 Å
Volume 58.1 Å³ per formula unit, formation energy -299 kJ/mol

Y2RuIr
Space group Fm-3m (No. 225), 16 atoms in the conventional cell
Cell: a = 6.769 Å
Y ×8 at 0.7500 0.2500 0.7500; neighbours 4 Ru at 2.93 Å, 4 Ir at 2.93 Å, 6 Y at 3.38 Å
Ir ×4 at 0.5000 0.0000 0.0000; neighbours 8 Y at 2.93 Å, 6 Ru at 3.38 Å
Ru ×4 at 0.0000 0.5000 0.5000; neighbours 8 Y at 2.93 Å, 6 Ir at 3.38 Å
Volume 77.5 Å³ per formula unit, formation energy -214 kJ/mol

### Y2RuIr
Space group Amm2 (No. 38), 8 atoms in the conventional cell
Cell: a = 4.176 Å, b = 4.134 Å, c = 10.228 Å
Y ×2 at 0.5000 0.0000 0.2721; neighbours 3 Ir at 2.94–3.00 Å, 4 Ru at 3.06 Å, 10 Y at 3.63–4.18 Å
Y ×2 at 0.0000 0.5000 0.4803; neighbours 3 Ru at 2.97–2.98 Å, 4 Ir at 3.05 Å, 10 Y at 3.63–4.18 Å
Ir ×2 at 0.5000 0.0000 0.5590; neighbours 2 Ru at 2.47 Å, 7 Y at 2.94–3.05 Å
Ru ×2 at 0.0000 0.5000 0.1884; neighbours 2 Ir at 2.47 Å, 7 Y at 2.97–3.06 Å
Volume 88.3 Å³ per formula unit, formation energy -147 kJ/mol

### Ir2S3
Space group Pbcn (No. 60), 20 atoms in the conventional cell
Cell: a = 8.439 Å, b = 5.994 Å, c = 6.127 Å
Ir ×8 at 0.6078 0.2495 0.0307; neighbours 6 S at 2.30–2.40 Å
S ×8 at 0.6503 0.1093 0.3908; neighbours 4 Ir at 2.34–2.39 Å
S ×4 at 0.5000 0.5447 0.2500; neighbours 4 Ir at 2.30–2.40 Å
Volume 77.5 Å³ per formula unit, formation energy -218 kJ/mol

### IrS2
Space group Pnma (No. 62), 24 atoms in the conventional cell
Cell: a = 19.687 Å, b = 3.565 Å, c = 5.607 Å
Ir ×4 at 0.8038 0.7500 0.4422; neighbours 6 S at 2.29–2.38 Å
Ir ×4 at 0.5770 0.7500 0.4248; neighbours 6 S at 2.33–2.39 Å
S ×4 at 0.4915 0.7500 0.7263; neighbours 3 Ir at 2.38 Å
S ×4 at 0.2648 0.7500 0.6739; neighbours 1 S at 2.26 Å, 3 Ir at 2.29–2.33 Å
S ×4 at 0.3578 0.7500 0.4385; neighbours 1 S at 2.26 Å, 3 Ir at 2.33–2.38 Å
S ×4 at 0.6229 0.7500 0.0423; neighbours 3 Ir at 2.33–2.36 Å
Volume 49.2 Å³ per formula unit, formation energy -133 kJ/mol

### IrSbS
Space group P2_13 (No. 198), 12 atoms in the conventional cell
Cell: a = 6.021 Å
Sb ×4 at 0.8773 0.8773 0.8773; neighbours 1 S at 2.49 Å, 3 Ir at 2.57 Å
Ir ×4 at 0.4869 0.0131 0.9869; neighbours 3 S at 2.44 Å, 3 Sb at 2.57 Å
S ×4 at 0.8835 0.6165 0.3835; neighbours 3 Ir at 2.44 Å, 1 Sb at 2.49 Å
Volume 54.6 Å³ per formula unit, formation energy -169 kJ/mol
Same arrangement of atoms: RhPSe, PtSbS, PdAsSe, NiAsSe

### IrSbS
Space group Pca2_1 (No. 29), 12 atoms in the conventional cell
Cell: a = 6.024 Å, b = 6.015 Å, c = 6.027 Å
Sb ×4 at 0.8799 0.6342 0.3825; neighbours 1 S at 2.49 Å, 3 Ir at 2.57–2.60 Å
Ir ×4 at 0.0108 0.7665 0.9990; neighbours 3 S at 2.41–2.45 Å, 3 Sb at 2.57–2.60 Å
S ×4 at 0.6181 0.1264 0.6208; neighbours 3 Ir at 2.41–2.45 Å, 1 Sb at 2.49 Å
Volume 54.6 Å³ per formula unit, formation energy -169 kJ/mol

### Sn3Ir2S3
Space group Pm-3 (No. 200), 32 atoms in the conventional cell
Cell: a = 8.760 Å
Sn ×12 at 0.1736 0.5000 0.6602; neighbours 1 Sn at 2.81 Å, 2 S at 3.40 Å
Ir ×8 at 0.2245 0.7755 0.7755; neighbours 3 S at 2.30 Å
S ×12 at 0.6819 0.0000 0.1243; neighbours 1 S at 2.18 Å, 2 Ir at 2.30 Å, 2 Sn at 3.40 Å
Volume 168.1 Å³ per formula unit, formation energy -111 kJ/mol